## Crystal structures (computed, ±0.04 eV/atom)

Cs2Na8U8Mo5O44
Space group I222 (No. 23), 134 atoms in the conventional cell
Cell: a = 6.881 Å, b = 12.284 Å, c = 23.265 Å
Cs ×2 at 0.0000 0.0000 0.5000; neighbours 16 O at 2.86–3.99 Å
Cs ×2 at 0.0000 0.5000 0.5000; neighbours 16 O at 2.96–3.96 Å
Na ×4 at 0.5000 0.0000 0.1999; neighbours 6 O at 2.46–2.70 Å
Na ×4 at 0.0000 0.0000 0.2932; neighbours 8 O at 2.52–3.03 Å
Na ×4 at 0.5000 0.0000 0.3593; neighbours 8 O at 2.45–2.93 Å
Na ×4 at 0.0000 0.0000 0.1332; neighbours 6 O at 2.37–2.47 Å
U ×8 at 0.8060 0.7552 0.3772; neighbours 7 O at 1.84–2.51 Å
U ×8 at 0.3409 0.7530 0.2831; neighbours 7 O at 1.86–2.54 Å
Mo ×8 at 0.3348 0.7304 0.4501; neighbours 6 O at 1.71–2.31 Å
Mo ×2 at 0.0000 0.5000 0.0000; neighbours 4 O at 1.76 Å
O ×8 at 0.3399 0.9046 0.2799; neighbours 1 U at 1.86 Å, 3 Na at 2.45–2.63 Å
O ×8 at 0.1542 0.1019 0.2112; neighbours 1 U at 1.86 Å, 3 Na at 2.45–2.70 Å
O ×8 at 0.8043 0.6055 0.3763; neighbours 1 U at 1.84 Å, 2 Na at 2.47–2.58 Å, 1 Cs at 3.43 Å
O ×8 at 0.6938 0.4047 0.1218; neighbours 1 U at 1.84 Å, 2 Na at 2.45–2.66 Å, 1 Cs at 3.34 Å
O ×8 at 0.8511 0.2485 0.0307; neighbours 2 Mo at 1.89–2.22 Å, 1 U at 2.40 Å, 2 Cs at 3.96–3.99 Å
O ×8 at 0.0830 0.7537 0.4387; neighbours 1 Mo at 1.78 Å, 1 U at 2.38 Å, 2 Cs at 3.39–3.47 Å
O ×8 at 0.6618 0.7571 0.2938; neighbours 3 U at 2.18–2.22 Å
O ×8 at 0.3573 0.9181 0.4546; neighbours 2 Mo at 1.76–2.31 Å, 1 Na at 2.63 Å, 1 Cs at 2.86 Å
O ×8 at 0.1484 0.0920 0.0553; neighbours 1 Mo at 1.71 Å, 1 Na at 2.37 Å, 1 Cs at 2.96 Å
O ×8 at 0.0312 0.7557 0.3102; neighbours 3 U at 2.20–2.54 Å, 1 Na at 3.03 Å
O ×8 at 0.4425 0.7667 0.3790; neighbours 1 Mo at 1.87 Å, 2 U at 2.34–2.51 Å, 1 Na at 2.93 Å
Volume 983.3 Å³ per formula unit, formation energy -2.738 eV/atom

CsNdMo2O8
Space group Pccm (No. 49), 24 atoms in the conventional cell
Cell: a = 5.104 Å, b = 9.429 Å, c = 8.148 Å
Cs ×2 at 0.5000 0.0000 0.2500; neighbours 12 O at 3.08–4.00 Å
Nd ×2 at 0.5000 0.5000 0.2500; neighbours 8 O at 2.37–2.50 Å
Mo ×4 at 0.9784 0.6999 0.5000; neighbours 4 O at 1.72–1.85 Å
O ×4 at 0.8753 0.8637 0.0000; neighbours 1 Mo at 1.72 Å, 4 Cs at 3.08–4.00 Å
O ×8 at 0.7660 0.6952 0.6725; neighbours 1 Mo at 1.78 Å, 1 Nd at 2.37 Å, 1 Cs at 3.24 Å
O ×4 at 0.7575 0.5663 0.0000; neighbours 1 Mo at 1.85 Å, 2 Nd at 2.50 Å
Volume 196.0 Å³ per formula unit, formation energy -2.559 eV/atom

CsNpMoO6
Space group P2_1/c (No. 14), 36 atoms in the conventional cell
Cell: a = 7.233 Å, b = 8.790 Å, c = 10.834 Å, β = 104.94 °
Cs ×4 at 0.5433 0.7574 0.3539; neighbours 11 O at 3.00–3.63 Å
Np ×4 at 0.0173 0.4706 0.3188; neighbours 7 O at 1.82–2.51 Å
Mo ×4 at 0.1111 0.6539 0.0513; neighbours 5 O at 1.70–2.06 Å
O ×4 at 0.0444 0.4390 0.1020; neighbours 2 Mo at 1.93–2.06 Å, 1 Np at 2.42 Å, 1 Cs at 3.31 Å
O ×4 at 0.7278 0.9274 0.1259; neighbours 1 Np at 1.83 Å, 3 Cs at 3.33–3.54 Å
O ×4 at 0.7623 0.5113 0.2611; neighbours 1 Np at 1.82 Å, 2 Cs at 3.00–3.16 Å
O ×4 at 0.3483 0.6308 0.0607; neighbours 1 Mo at 1.70 Å, 3 Cs at 3.10–3.45 Å
O ×4 at 0.0849 0.7007 0.2097; neighbours 1 Mo at 1.82 Å, 2 Np at 2.45–2.48 Å, 1 Cs at 3.32 Å
O ×4 at 0.0421 0.6589 0.4884; neighbours 1 Mo at 1.80 Å, 2 Np at 2.45–2.51 Å, 1 Cs at 3.63 Å
Volume 166.4 Å³ per formula unit, formation energy -2.609 eV/atom